Crystal structures (calculated, ±0.05 eV per atom)

### Li5Fe3Sb2O10
Space group P1 (No. 1), 20 atoms in the conventional cell
Cell: a = 5.164 Å, b = 5.173 Å, c = 8.021 Å, α = 105.36 °, β = 103.76 °, γ = 101.61 °
Li ×1 at 0.5040 0.8360 0.5987
Li ×1 at 0.4914 0.6107 0.1957
Li ×1 at 0.9978 0.0019 0.5011
Li ×1 at 0.4881 0.3658 0.7851
Li ×1 at 0.4977 0.1587 0.3892
Fe ×1 at 0.5500 0.9855 0.9890
Fe ×1 at 0.9821 0.8310 0.0901
Fe ×1 at 0.9875 0.1728 0.9125
Sb ×1 at 0.0108 0.4230 0.3078
Sb ×1 at 0.9948 0.5860 0.7002
O ×1 at 0.2425 0.2410 0.1809
O ×1 at 0.7638 0.4232 0.0769
O ×1 at 0.7839 0.5943 0.4562
O ×1 at 0.2373 0.9676 0.7536
O ×1 at 0.2443 0.7914 0.3473
O ×1 at 0.7615 0.2136 0.6586
O ×1 at 0.7660 0.0431 0.2590
O ×1 at 0.2210 0.4135 0.5523
O ×1 at 0.2343 0.5908 0.9332
O ×1 at 0.7411 0.7498 0.8126
Volume 192.6 Å³ per formula unit, formation energy −35.69 eV per formula unit

### WGeAs
Space group C2/m (No. 12), 12 atoms in the conventional cell
Cell: a = 9.205 Å, b = 3.278 Å, c = 7.646 Å, β = 120.16 °
Ge ×4 at 0.3952 0.0000 0.6036
As ×4 at 0.3576 0.5000 0.9663
W ×4 at 0.1542 0.0000 0.7006
Volume 49.9 Å³ per formula unit, formation energy −0.22 eV per formula unit

### MoWSe2S2
Space group P3m1 (No. 156), 12 atoms in the conventional cell
Cell: a = 3.208 Å, c = 34.077 Å
Mo ×1 at 0.6667 0.3333 0.0947
Mo ×1 at 0.0000 0.0000 0.2858
W ×1 at 0.6667 0.3333 0.4713
W ×1 at 0.0000 0.0000 0.6511
Se ×1 at 0.6667 0.3333 0.3353
Se ×1 at 0.0000 0.0000 0.0452
Se ×1 at 0.0000 0.0000 0.1443
Se ×1 at 0.6667 0.3333 0.2363
S ×1 at 0.6667 0.3333 0.6965
S ×1 at 0.0000 0.0000 0.4258
S ×1 at 0.0000 0.0000 0.5168
S ×1 at 0.6667 0.3333 0.6056
Volume 151.9 Å³ per formula unit, formation energy −4.79 eV per formula unit

### Li7TaN4
Space group Pa-3 (No. 205), 96 atoms in the conventional cell
Cell: a = 9.753 Å
Li ×24 at 0.3689 0.8596 0.8838
Li ×24 at 0.3679 0.1204 0.5993
Li ×8 at 0.8684 0.8684 0.8684
Ta ×8 at 0.6275 0.8725 0.1275
N ×24 at 0.5102 0.7447 0.5138
N ×8 at 0.7424 0.7576 0.2424
Volume 116.0 Å³ per formula unit, formation energy −10.45 eV per formula unit

### AlFe2S4
Space group Imma (No. 74), 28 atoms in the conventional cell
Cell: a = 7.029 Å, b = 7.042 Å, c = 9.977 Å
Al ×4 at 0.0000 0.0000 0.5000
Fe ×4 at 0.5000 0.2500 0.6283
Fe ×4 at 0.7500 0.7500 0.7500
S ×8 at 0.0000 0.5119 0.7404
S ×8 at 0.2330 0.7500 0.5068
Volume 123.5 Å³ per formula unit, formation energy −5.42 eV per formula unit

### Cs3AuSn4
Space group Pmmn (No. 59), 16 atoms in the conventional cell, origin choice 2
Cell: a = 7.331 Å, b = 13.591 Å, c = 6.561 Å
Cs ×4 at 0.2500 0.4904 0.8330
Cs ×2 at 0.2500 0.2500 0.4530
Sn ×4 at 0.9604 0.2500 0.9622
Sn ×4 at 0.2500 0.8632 0.3329
Au ×2 at 0.2500 0.7500 0.6851
Volume 326.8 Å³ per formula unit, formation energy −3.04 eV per formula unit

### SrHfN2
Space group R-3m (No. 166), 12 atoms in the conventional cell
Cell: a = 3.338 Å, c = 17.649 Å
Sr ×3 at 0.6667 0.3333 0.3333
Hf ×3 at 0.3333 0.6667 0.1667
N ×6 at 0.6667 0.3333 0.1001
Volume 56.8 Å³ per formula unit, formation energy −6.10 eV per formula unit

### SrMgNiH4
Space group P2_13 (No. 198), 28 atoms in the conventional cell
Cell: a = 6.834 Å
Sr ×4 at 0.6583 0.1583 0.3417
Mg ×4 at 0.3487 0.8487 0.6513
Ni ×4 at 0.9386 0.4386 0.0614
H ×4 at 0.0747 0.5747 0.9253
H ×12 at 0.7691 0.4562 0.5818
Volume 79.8 Å³ per formula unit, formation energy −3.26 eV per formula unit